Bond lengths by coordination number (computed)

bond     neighbours  average length, median (Å)  average length, middle 80% (Å)  crystals  example
Nb(V)–O  4           1.85                        1.84–1.86                       5         LaNbO4
Nb(V)–O  5           1.92                        1.89–1.93                       14        KNaNdNbO5
Nb(V)–O  6           1.98                        1.95–2.00                       473       Na4La3NbP6O24

---

bond  neighbours  average length, median (Å)  average length, middle 80% (Å)  crystals  example
Nb–O  4           1.89                        1.84–2.04                       51        Bi47Nb16O111
Nb–O  5           1.93                        1.89–2.05                       60        K2Na2Gd4Nb2O13
Nb–O  6           1.99                        1.96–2.03                       2030      Na12Zn5NbP9O36
Nb–O  7           2.11                        2.02–2.23                       13        Cd2Nb2O7
Nb–O  8           2.10                        2.02–2.17                       14        MgNb2B2O8

---

bond,neighbours,"average length, median (Å)","average length, middle 80% (Å)",crystals,example
Ge(IV)–O,4,1.75,1.74–1.77,236,K2ZnGeO4
Ge(IV)–O,5,1.85,1.82–1.87,25,Na3LaSiGeP2O12
Ge(IV)–O,6,1.88,1.85–1.92,161,Na3ZnGeP3O12

---

| bond | neighbours | average length, median (Å) | average length, middle 80% (Å) | crystals | example |
| --- | --- | --- | --- | --- | --- |
| Hf(IV)–S | 6 | 2.52 | 2.48–2.54 | 11 | Ag2HfS3 |
| Hf(IV)–S | 7 | 2.61 | 2.59–2.63 | 4 | Gd2HfS5 |

---

| bond | neighbours | average length, median (Å) | average length, middle 80% (Å) | crystals | example |
| --- | --- | --- | --- | --- | --- |
| Hg(II)–I | 4 | 2.79 | 2.78–2.80 | 11 | Ag2HgI4 |

---

{"bond": "Hg–Se", "neighbours": "4", "average length, median (Å)": "2.65", "average length, middle 80% (Å)": "2.60–2.69", "crystals": "59", "example": "RbHgSbSe3"}